Crystal structures (calculated, ±0.7 kcal/mol per atom)

### Rb2Hg3Ge2S8
Space group P2_1/c (No. 14), 30 atoms in the conventional cell
Cell: a = 9.908 Å, b = 6.331 Å, c = 13.029 Å, β = 96.81 °
Rb ×4; neighbours 8 S at 3.27–3.81 Å
Hg ×4; neighbours 4 S at 2.41–2.85 Å
Hg ×2; neighbours 4 S at 2.34–3.18 Å
Ge ×4; neighbours 4 S at 2.17–2.25 Å
S ×4; neighbours 1 Ge at 2.22 Å, 1 Hg at 2.41 Å, 2 Rb at 3.35–3.42 Å
S ×4; neighbours 1 Ge at 2.17 Å, 2 Hg at 2.69–2.85 Å, 2 Rb at 3.27–3.81 Å
S ×4; neighbours 1 Ge at 2.25 Å, 1 Hg at 2.34 Å, 2 Rb at 3.32–3.41 Å
S ×4; neighbours 1 Ge at 2.22 Å, 2 Hg at 2.43–3.18 Å, 2 Rb at 3.32–3.59 Å
Volume 405.8 Å³ per formula unit, formation energy -233 kcal/mol

---

### Li7Co3Mn2O12
Space group Cm (No. 8), 48 atoms in the conventional cell
Cell: a = 14.817 Å, b = 2.818 Å, c = 9.953 Å, β = 110.65 °
Li ×2; neighbours 6 O at 1.90–2.34 Å
Li ×2; neighbours 6 O at 1.95–2.19 Å
Li ×2; neighbours 6 O at 1.94–2.15 Å
Li ×2; neighbours 6 O at 1.88–2.23 Å
Li ×2; neighbours 6 O at 1.94–2.14 Å
Li ×2; neighbours 6 O at 1.96–2.36 Å
Li ×2; neighbours 6 O at 1.96–2.14 Å
Mn ×2; neighbours 6 O at 1.77–2.03 Å, 2 Mn at 2.82 Å
Mn ×2; neighbours 6 O at 1.86–1.92 Å, 2 Mn at 2.82 Å
Co ×2; neighbours 6 O at 1.89–1.95 Å
Co ×2; neighbours 6 O at 1.85–2.03 Å
Co ×2; neighbours 6 O at 1.90–1.92 Å
O ×2; neighbours 2 Mn at 1.90 Å, 4 Li at 1.94–2.11 Å
O ×2; neighbours 3 Co at 1.90 Å, 3 Li at 2.06–2.36 Å
O ×2; neighbours 1 Mn at 1.86 Å, 2 Co at 1.96 Å, 3 Li at 2.10–2.13 Å
O ×2; neighbours 1 Co at 1.85 Å, 5 Li at 1.88–1.96 Å
O ×2; neighbours 2 Co at 1.92 Å, 1 Mn at 2.03 Å, 3 Li at 2.08 Å
O ×2; neighbours 2 Mn at 1.92 Å, 1 Co at 1.95 Å, 3 Li at 2.15–2.29 Å
O ×2; neighbours 3 Co at 1.89–1.91 Å, 3 Li at 2.15–2.18 Å
O ×2; neighbours 2 Mn at 1.91 Å, 1 Co at 2.03 Å, 3 Li at 2.05–2.19 Å
O ×2; neighbours 1 Mn at 1.77 Å, 5 Li at 1.94–2.14 Å
O ×2; neighbours 1 Co at 1.91 Å, 2 Mn at 1.94 Å, 3 Li at 2.04–2.23 Å
O ×2; neighbours 1 Mn at 1.91 Å, 2 Co at 1.92 Å, 3 Li at 2.14–2.34 Å
O ×2; neighbours 2 Co at 1.90 Å, 4 Li at 1.95–2.01 Å
Volume 194.4 Å³ per formula unit, formation energy -1066 kcal/mol